Relaxed crystal structures (calculated, machine-learned potential, ±0.03 eV/atom)

### Os5C15SO15
Space group Pna2_1 (No. 33), 144 atoms in the conventional cell
Cell: a = 18.793 Å, b = 7.539 Å, c = 16.168 Å
Os ×4 at 0.1016 0.9399 0.1597; neighbours 3 C at 1.89–1.93 Å, 1 S at 2.49 Å
Os ×4 at 0.3427 0.4717 0.8991; neighbours 3 C at 1.89–1.92 Å, 1 S at 2.49 Å
Os ×4 at 0.2343 0.9526 0.2496; neighbours 3 C at 1.90 Å, 1 S at 2.43 Å
Os ×4 at 0.1278 0.2160 0.2694; neighbours 3 C at 1.90 Å
Os ×4 at 0.5294 0.5635 0.3134; neighbours 3 C at 1.90 Å, 1 S at 2.43 Å
C ×4 at 0.9990 0.2434 0.8902; neighbours 1 O at 1.14 Å, 1 Os at 1.91 Å
C ×4 at 0.1700 0.3311 0.1769; neighbours 1 O at 1.15 Å, 1 Os at 1.90 Å
C ×4 at 0.7038 0.8486 0.7418; neighbours 1 O at 1.15 Å, 1 Os at 1.90 Å
C ×4 at 0.4690 0.3918 0.3642; neighbours 1 O at 1.14 Å, 1 Os at 1.91 Å
C ×4 at 0.2296 0.3468 0.6508; neighbours 1 O at 1.14 Å, 1 Os at 1.91 Å
C ×4 at 0.3409 0.2857 0.9801; neighbours 1 O at 1.14 Å, 1 Os at 1.92 Å
C ×4 at 0.8441 0.9953 0.5660; neighbours 1 O at 1.14 Å, 1 Os at 1.89 Å
C ×4 at 0.9556 0.6416 0.7637; neighbours 1 O at 1.15 Å, 1 Os at 1.90 Å
C ×4 at 0.4569 0.6343 0.2380; neighbours 1 O at 1.15 Å, 1 Os at 1.90 Å
C ×4 at 0.1764 0.3619 0.3476; neighbours 1 O at 1.15 Å, 1 Os at 1.91 Å
C ×4 at 0.9736 0.9184 0.6195; neighbours 1 O at 1.15 Å, 1 Os at 1.89 Å
C ×4 at 0.6016 0.3803 0.4681; neighbours 1 O at 1.14 Å, 1 Os at 1.89 Å
C ×4 at 0.2997 0.8161 0.3135; neighbours 1 O at 1.14 Å, 1 Os at 1.91 Å
C ×4 at 0.5723 0.7798 0.1081; neighbours 1 O at 1.14 Å, 1 Os at 1.93 Å
C ×4 at 0.2467 0.0583 0.4379; neighbours 1 O at 1.14 Å, 1 Os at 1.91 Å
S ×4 at 0.1345 0.7612 0.2833; neighbours 4 Os at 2.43–2.49 Å
O ×4 at 0.7009 0.8849 0.9624; neighbours 1 C at 1.14 Å
O ×4 at 0.3405 0.1790 0.0303; neighbours 1 C at 1.14 Å
O ×4 at 0.0048 0.5516 0.7580; neighbours 1 C at 1.15 Å
O ×4 at 0.7919 0.7168 0.0917; neighbours 1 C at 1.14 Å
O ×4 at 0.5675 0.7074 0.8969; neighbours 1 C at 1.14 Å
O ×4 at 0.5683 0.2894 0.5096; neighbours 1 C at 1.14 Å
O ×4 at 0.1617 0.2367 0.8537; neighbours 1 C at 1.14 Å
O ×4 at 0.1661 0.7705 0.7379; neighbours 1 C at 1.15 Å
O ×4 at 0.9119 0.8214 0.1948; neighbours 1 C at 1.15 Å
O ×4 at 0.5142 0.1454 0.9346; neighbours 1 C at 1.14 Å
O ×4 at 0.8028 0.5966 0.6230; neighbours 1 C at 1.15 Å
O ×4 at 0.9452 0.4119 0.5804; neighbours 1 C at 1.14 Å
O ×4 at 0.3140 0.5517 0.5085; neighbours 1 C at 1.14 Å
O ×4 at 0.7917 0.5481 0.8912; neighbours 1 C at 1.15 Å
O ×4 at 0.9807 0.1668 0.0948; neighbours 1 C at 1.15 Å
Volume 572.7 Å³ per formula unit, formation energy -0.670 eV/atom

---

### SiO2
Space group Pmmm (No. 47), 192 atoms in the conventional cell
Cell: a = 9.632 Å, b = 20.213 Å, c = 20.276 Å
Si ×4 at 0.5000 0.9225 0.8249; neighbours 4 O at 1.57–1.63 Å
Si ×8 at 0.1640 0.9275 0.6062; neighbours 4 O at 1.60–1.64 Å
Si ×8 at 0.3523 0.8916 0.7108; neighbours 4 O at 1.60–1.64 Å
Si ×8 at 0.6462 0.8125 0.4001; neighbours 4 O at 1.62 Å
Si ×8 at 0.6476 0.7117 0.1077; neighbours 4 O at 1.60–1.64 Å
Si ×4 at 0.5000 0.4256 0.6880; neighbours 4 O at 1.62–1.65 Å
Si ×4 at 0.5000 0.8267 0.9226; neighbours 4 O at 1.57–1.63 Å
Si ×4 at 0.5000 0.3129 0.5740; neighbours 4 O at 1.62–1.65 Å
Si ×8 at 0.6462 0.6006 0.1869; neighbours 4 O at 1.62 Å
Si ×8 at 0.8360 0.3933 0.0723; neighbours 4 O at 1.60–1.64 Å
O ×8 at 0.3617 0.5823 0.7351; neighbours 2 Si at 1.63–1.65 Å
O ×8 at 0.6557 0.6808 0.1815; neighbours 2 Si at 1.62 Å
O ×8 at 0.2354 0.1373 0.5716; neighbours 2 Si at 1.63 Å
O ×8 at 0.2212 0.9307 0.3185; neighbours 2 Si at 1.60–1.62 Å
O ×2 at 0.5000 0.3435 0.5000; neighbours 2 Si at 1.62 Å
O ×8 at 0.3616 0.7344 0.5814; neighbours 2 Si at 1.63–1.65 Å
O ×4 at 0.5000 0.9240 0.3129; neighbours 2 Si at 1.64 Å
O ×8 at 0.2354 0.4279 0.1369; neighbours 2 Si at 1.63 Å
O ×8 at 0.3612 0.1073 0.7899; neighbours 2 Si at 1.61–1.63 Å
O ×4 at 0.5000 0.5749 0.1571; neighbours 2 Si at 1.62 Å
O ×4 at 0.5000 0.1575 0.4256; neighbours 2 Si at 1.62 Å
O ×4 at 0.5000 0.0975 0.0991; neighbours 2 Si at 1.59 Å
O ×8 at 0.3441 0.1823 0.3202; neighbours 2 Si at 1.62 Å
O ×4 at 0.0000 0.6057 0.9157; neighbours 2 Si at 1.60 Å
O ×4 at 0.5000 0.6285 0.6288; neighbours 2 Si at 1.62 Å
O ×2 at 0.5000 0.8222 0.0000; neighbours 2 Si at 1.57 Å
O ×8 at 0.7789 0.3178 0.9311; neighbours 2 Si at 1.60–1.62 Å
O ×4 at 0.5000 0.3121 0.0754; neighbours 2 Si at 1.64 Å
O ×4 at 0.0000 0.0845 0.6053; neighbours 2 Si at 1.60 Å
O ×2 at 0.5000 0.0000 0.1817; neighbours 2 Si at 1.57 Å
O ×2 at 0.5000 0.5000 0.3420; neighbours 2 Si at 1.62 Å
O ×8 at 0.3612 0.2089 0.1064; neighbours 2 Si at 1.61–1.63 Å
O ×4 at 0.1957 0.0000 0.5740; neighbours 2 Si at 1.63 Å
O ×4 at 0.8043 0.4257 0.0000; neighbours 2 Si at 1.63 Å
Volume 61.7 Å³ per formula unit, formation energy -3.029 eV/atom

---

### MgCu2Rh4O8
Space group C2 (No. 5), 30 atoms in the conventional cell
Cell: a = 10.409 Å, b = 6.134 Å, c = 6.245 Å, β = 124.38 °
Mg ×2 at 0.5000 0.3000 0.5000; neighbours 6 O at 2.14–2.42 Å
Cu ×4 at 0.1353 0.9264 0.9822; neighbours 2 O at 1.82–1.84 Å
Rh ×2 at 0.5000 0.8306 0.5000; neighbours 6 O at 1.99–2.05 Å
Rh ×4 at 0.2511 0.0779 0.5017; neighbours 6 O at 2.00–2.07 Å
Rh ×2 at 0.0000 0.3379 0.0000; neighbours 6 O at 2.09–2.15 Å
O ×4 at 0.5133 0.0547 0.2706; neighbours 3 Rh at 2.03–2.09 Å, 1 Mg at 2.14 Å
O ×4 at 0.0137 0.1085 0.2727; neighbours 1 Cu at 1.84 Å, 3 Rh at 2.03–2.15 Å, 1 Mg at 2.42 Å
O ×4 at 0.2689 0.8257 0.3105; neighbours 1 Cu at 1.82 Å, 3 Rh at 1.99–2.03 Å
O ×4 at 0.2463 0.3306 0.2766; neighbours 3 Rh at 2.04–2.13 Å, 1 Mg at 2.19 Å
Volume 164.5 Å³ per formula unit, formation energy -0.987 eV/atom

---

### CsV2P2O12
Space group P2_1/c (No. 14), 68 atoms in the conventional cell
Cell: a = 7.265 Å, b = 17.572 Å, c = 7.948 Å, β = 116.87 °
Cs ×4 at 0.3369 0.3683 0.0709; neighbours 16 O at 2.93–3.87 Å
V ×4 at 0.8466 0.3744 0.5600; neighbours 6 O at 1.60–2.17 Å
V ×4 at 0.3411 0.3546 0.5587; neighbours 6 O at 1.60–2.42 Å
P ×4 at 0.0141 0.5402 0.7344; neighbours 4 O at 1.53 Å
P ×4 at 0.7798 0.2016 0.3913; neighbours 4 O at 1.53–1.56 Å
O ×4 at 0.8916 0.3154 0.7677; neighbours 1 P at 1.56 Å, 1 V at 1.85 Å, 1 Cs at 3.18 Å
O ×4 at 0.7502 0.2877 0.3953; neighbours 1 P at 1.53 Å, 1 V at 1.92 Å, 1 Cs at 3.27 Å
O ×4 at 0.6246 0.4062 0.5231; neighbours 2 V at 1.60–2.38 Å, 1 Cs at 3.31 Å
O ×4 at 0.1487 0.3342 0.6058; neighbours 2 V at 1.64–2.17 Å, 2 Cs at 3.37–3.87 Å
O ×4 at 0.8504 0.4289 0.3527; neighbours 1 P at 1.54 Å, 1 V at 1.92 Å, 1 Cs at 3.54 Å
O ×4 at 0.0147 0.4527 0.7227; neighbours 1 P at 1.54 Å, 1 V at 1.91 Å, 1 Cs at 3.08 Å
O ×4 at 0.3590 0.2852 0.4358; neighbours 1 V at 1.60 Å, 2 Cs at 2.93–3.18 Å
O ×4 at 0.2080 0.4307 0.3713; neighbours 1 P at 1.53 Å, 1 V at 1.91 Å, 1 Cs at 3.13 Å
O ×4 at 0.4532 0.4724 0.7321; neighbours 1 V at 2.42 Å, 2 Cs at 3.23–3.66 Å
O ×4 at 0.5687 0.3377 0.8024; neighbours 1 P at 1.53 Å, 1 V at 1.92 Å, 1 Cs at 3.31 Å
O ×4 at 0.1117 0.5566 0.9478; neighbours 1 P at 1.54 Å, 2 Cs at 3.46–3.62 Å
O ×4 at 0.9137 0.1747 0.5937; neighbours 1 P at 1.53 Å, 1 Cs at 3.25 Å
Volume 226.3 Å³ per formula unit, formation energy -1.996 eV/atom

* * *

Relaxed crystal structures (±0.05 eV/atom)

### Li7Co3Mn2O12
Space group Cm (No. 8), 48 atoms in the conventional cell
Cell: a = 9.560 Å, b = 2.797 Å, c = 14.997 Å, β = 98.76 °
Li ×2 at 0.2665 0.5000 0.1064; neighbours 5 O at 1.94–2.13 Å
Li ×2 at 0.2631 0.0000 0.2602; neighbours 6 O at 1.94–2.14 Å
Li ×2 at 0.2665 0.5000 0.4244; neighbours 6 O at 2.01–2.27 Å
Li ×2 at 0.2322 0.0000 0.5683; neighbours 6 O at 1.97–2.37 Å
Li ×2 at 0.2358 0.5000 0.7338; neighbours 6 O at 1.91–2.19 Å
Li ×2 at 0.2382 0.0000 0.9085; neighbours 6 O at 2.06–2.42 Å
Li ×2 at 0.4961 0.0000 0.4990; neighbours 6 O at 2.01–2.10 Å
Mn ×2 at 0.0044 0.0000 0.0059; neighbours 6 O at 1.92–2.29 Å, 2 Mn at 2.80 Å
Mn ×2 at 0.4835 0.0000 0.8253; neighbours 6 O at 1.85–2.01 Å, 2 Mn at 2.80 Å
Co ×2 at 0.0158 0.5000 0.1740; neighbours 6 O at 1.87–2.02 Å
Co ×2 at 0.0133 0.0000 0.3391; neighbours 6 O at 1.77–1.98 Å
Co ×2 at 0.4869 0.5000 0.6584; neighbours 6 O at 1.80–2.08 Å
O ×2 at 0.3969 0.0000 0.0507; neighbours 2 Mn at 1.92 Å, 1 Co at 2.02 Å, 3 Li at 2.13–2.42 Å
O ×2 at 0.4069 0.5000 0.2149; neighbours 3 Co at 1.90–1.98 Å, 3 Li at 1.94–2.14 Å
O ×2 at 0.3991 0.0000 0.3706; neighbours 2 Co at 1.88 Å, 4 Li at 1.94–2.13 Å
O ×2 at 0.3729 0.5000 0.5510; neighbours 1 Co at 1.80 Å, 5 Li at 1.98–2.06 Å
O ×2 at 0.3790 0.0000 0.7105; neighbours 1 Mn at 1.85 Å, 2 Co at 1.97 Å, 3 Li at 2.02–2.37 Å
O ×2 at 0.3713 0.5000 0.8656; neighbours 3 Mn at 1.92–2.29 Å, 3 Li at 2.06–2.19 Å
O ×2 at 0.1304 0.0000 0.1337; neighbours 2 Co at 1.93 Å, 3 Li at 1.99–2.12 Å, 1 Mn at 2.10 Å
O ×2 at 0.1190 0.5000 0.2905; neighbours 3 Co at 1.87–1.93 Å, 3 Li at 2.06–2.27 Å
O ×2 at 0.1239 0.0000 0.4454; neighbours 1 Co at 1.77 Å, 5 Li at 1.97–2.10 Å
O ×2 at 0.0995 0.5000 0.6264; neighbours 2 Co at 1.87 Å, 4 Li at 1.91–2.16 Å
O ×2 at 0.0976 0.0000 0.7889; neighbours 2 Mn at 1.90 Å, 3 Li at 2.07–2.17 Å, 1 Co at 2.08 Å
O ×2 at 0.1012 0.5000 0.9486; neighbours 3 Mn at 1.95–2.01 Å, 2 Li at 2.07 Å
Volume 198.2 Å³ per formula unit, formation energy -1.862 eV/atom

---

### Cu2H3ClO3
Space group Pnma (No. 62), 36 atoms in the conventional cell
Cell: a = 5.998 Å, b = 6.850 Å, c = 9.060 Å
Cu ×4 at 0.0000 0.0000 0.0000; neighbours 4 O at 1.94–2.00 Å, 2 Cl at 2.77 Å
Cu ×4 at 0.1872 0.2500 0.2553; neighbours 5 O at 1.99–2.33 Å, 1 Cl at 2.75 Å
H ×4 at 0.7010 0.7500 0.0427; neighbours 1 O at 0.97 Å
H ×8 at 0.4236 0.5478 0.2249; neighbours 1 O at 0.97 Å
Cl ×4 at 0.3524 0.7500 0.0582; neighbours 3 Cu at 2.75–2.77 Å
O ×4 at 0.1508 0.2500 0.9997; neighbours 1 H at 0.97 Å, 3 Cu at 1.94–2.33 Å
O ×8 at 0.4377 0.0658 0.2890; neighbours 1 H at 0.97 Å, 3 Cu at 1.99 Å
Volume 93.1 Å³ per formula unit, formation energy -0.998 eV/atom

---

### Ca2ZnMoO6
Space group Fm-3m (No. 225), 40 atoms in the conventional cell
Cell: a = 7.794 Å
Ca ×8 at 0.7500 0.7500 0.7500; neighbours 12 O at 2.76 Å
Zn ×4 at 0.0000 0.5000 0.0000; neighbours 6 O at 2.01 Å
Mo ×4 at 0.0000 0.0000 0.0000; neighbours 6 O at 1.89 Å
O ×24 at 0.7580 0.0000 0.0000; neighbours 1 Mo at 1.89 Å, 1 Zn at 2.01 Å, 4 Ca at 2.76 Å
Volume 118.4 Å³ per formula unit, formation energy -2.487 eV/atom
Same arrangement of atoms: Eu2ZrTiO6, CsRb2YCl6, LiTl2InF6, K2LiBiCl6

* * *

Reactions of TeO2 with oxides of the 3d metals (±0.4 eV)

| element | reaction | reaction energy per formula unit formed (eV) | change in volume (%) |
| --- | --- | --- | --- |
| Mn | 2 MnO + 3 TeO2 = Mn2Te3O8 | −1.35 | 13.2 |
| Co | 2 CoO + 3 TeO2 = Co2Te3O8 | −1.09 | 2.5 |
| Ni | 2 NiO + 3 TeO2 = Ni2Te3O8 | −0.75 | 5.7 |
| Cu | 2 CuO + 3 TeO2 = Cu2Te3O8 | −0.33 | 4.7 |
| Zn | 2 ZnO + 3 TeO2 = Zn2Te3O8 | −0.66 | 3.8 |

* * *

Reactions of MnO2 with oxides of the alkaline earth metals (±11 kJ/mol)

Ca: reaction 2 CaO + MnO2 = Ca2MnO4; reaction energy per formula unit formed -77 kJ/mol. Sr: reaction 2 SrO + MnO2 = Sr2MnO4; reaction energy per formula unit formed -143 kJ/mol. Ba: reaction 2 BaO + MnO2 = Ba2MnO4; reaction energy per formula unit formed -155 kJ/mol.